Relaxed crystal structure (calculated, machine-learned potential, ±0.03 eV per atom)

K3DyCl6
Space group Fm-3m (No. 225), 40 atoms in the conventional cell
Cell: a = 11.000 Å
K ×8; neighbours 12 Cl at 3.89 Å
K ×4; neighbours 6 Cl at 2.89 Å
Dy ×4; neighbours 6 Cl at 2.61 Å
Cl ×24; neighbours 1 Dy at 2.61 Å, 5 K at 2.89–3.89 Å
Volume 332.7 Å³ per formula unit, formation energy −23.59 eV per formula unit
Same arrangement of atoms: Rb3TlCl6, Cs3AsI6, Cs3AuBr6, Na3IrF6